Relaxed crystal structures (calculated, from a machine-learned potential, ±1.5 kcal/mol per atom)

HgO2
Space group C2/m (No. 12), 6 atoms in the conventional cell
Cell: a = 5.918 Å, b = 4.176 Å, c = 4.668 Å, β = 128.50 °
Hg ×2 at 0.5000 0.5000 0.0000; neighbours 6 O at 2.06–2.67 Å
O ×4 at 0.0579 0.5000 0.6943; neighbours 1 O at 1.49 Å, 3 Hg at 2.06–2.67 Å
Volume 45.1 Å³ per formula unit, formation energy -1 kcal/mol

Th2Cu
Space group P6/mmm (No. 191), 3 atoms in the conventional cell
Cell: a = 5.282 Å, c = 3.132 Å
Th ×2 at 0.6667 0.3333 0.5000; neighbours 11 Th at 3.05–4.37 Å, 6 Cu at 3.43 Å
Cu ×1 at 0.0000 0.0000 0.0000; neighbours 2 Cu at 3.13 Å, 12 Th at 3.43 Å
Volume 75.7 Å³ per formula unit, formation energy 36 kcal/mol

Ti5Te8
Space group C2/m (No. 12), 26 atoms in the conventional cell
Cell: a = 12.634 Å, b = 7.737 Å, c = 9.138 Å, β = 133.24 °
Ti ×4 at 0.5000 0.7732 0.5000; neighbours 6 Te at 2.71–2.83 Å, 3 Ti at 3.51–3.66 Å
Ti ×4 at 0.2530 0.0000 0.0185; neighbours 6 Te at 2.75–2.85 Å, 5 Ti at 3.08–3.88 Å
Ti ×2 at 0.5000 0.5000 0.0000; neighbours 6 Te at 2.75 Å, 2 Ti at 3.08 Å
Te ×4 at 0.5527 0.0000 0.3302; neighbours 3 Ti at 2.71–2.77 Å
Te ×8 at 0.7038 0.7593 0.1721; neighbours 4 Ti at 2.75–2.85 Å
Te ×4 at 0.5430 0.5000 0.3389; neighbours 4 Ti at 2.75–2.83 Å
Volume 325.3 Å³ per formula unit, formation energy -255 kcal/mol


Relaxed crystal structures (±0.03 eV per atom)

### SrMg6CrO8
Space group P4/mmm (No. 123), 16 atoms in the conventional cell
Cell: a = 4.452 Å, c = 8.548 Å
Sr ×1 at 0.5000 0.5000 0.0000; neighbours 6 O at 2.23–2.34 Å
Mg ×1 at 0.5000 0.5000 0.5000; neighbours 6 O at 1.94–2.23 Å
Mg ×1 at 0.0000 0.0000 0.5000; neighbours 6 O at 2.13–2.23 Å
Mg ×4 at 0.5000 0.0000 0.2594; neighbours 6 O at 2.06–2.23 Å
Cr ×1 at 0.0000 0.0000 0.0000; neighbours 6 O at 2.15–2.23 Å
O ×2 at 0.5000 0.5000 0.2733; neighbours 5 Mg at 1.94–2.23 Å, 1 Sr at 2.34 Å
O ×2 at 0.0000 0.0000 0.2513; neighbours 5 Mg at 2.13–2.23 Å, 1 Cr at 2.15 Å
O ×2 at 0.5000 0.0000 0.0000; neighbours 2 Mg at 2.22 Å, 2 Sr at 2.23 Å, 2 Cr at 2.23 Å
O ×2 at 0.5000 0.0000 0.5000; neighbours 6 Mg at 2.06–2.23 Å
Volume 169.4 Å³ per formula unit, formation energy -43.76 eV per formula unit

### Rb3Al2P3O12
Space group Cmc2_1 (No. 36), 80 atoms in the conventional cell
Cell: a = 17.065 Å, b = 8.460 Å, c = 8.860 Å
Rb ×8 at 0.8861 0.9460 0.4728; neighbours 9 O at 2.87–3.43 Å
Rb ×4 at 0.0000 0.6494 0.1664; neighbours 10 O at 2.95–3.72 Å
Al ×8 at 0.6672 0.1572 0.8208; neighbours 4 O at 1.72–1.75 Å
P ×8 at 0.7052 0.8314 0.6572; neighbours 4 O at 1.49–1.55 Å
P ×4 at 0.0000 0.2270 0.2587; neighbours 4 O at 1.50–1.58 Å
O ×8 at 0.5713 0.7857 0.3576; neighbours 1 P at 1.58 Å, 1 Al at 1.74 Å, 3 Rb at 3.04–3.72 Å
O ×8 at 0.6548 0.6906 0.6835; neighbours 1 P at 1.49 Å, 3 Rb at 2.87–2.97 Å
O ×8 at 0.6670 0.0199 0.2250; neighbours 1 P at 1.54 Å, 1 Al at 1.72 Å, 1 Rb at 3.10 Å
O ×8 at 0.7185 0.1319 0.9884; neighbours 1 P at 1.54 Å, 1 Al at 1.74 Å, 1 Rb at 2.94 Å
O ×8 at 0.7113 0.6865 0.2234; neighbours 1 P at 1.55 Å, 1 Al at 1.75 Å, 2 Rb at 2.99–3.43 Å
O ×4 at 0.0000 0.6940 0.6067; neighbours 1 P at 1.50 Å, 3 Rb at 2.95–3.12 Å
O ×4 at 0.5000 0.4509 0.7541; neighbours 1 P at 1.51 Å, 5 Rb at 2.88–3.47 Å
Volume 319.8 Å³ per formula unit, formation energy -57.13 eV per formula unit

### Cr2P4O13
Space group P2_1/c (No. 14), 76 atoms in the conventional cell
Cell: a = 8.079 Å, b = 8.763 Å, c = 13.040 Å, β = 105.55 °
Cr ×4 at 0.0639 0.5039 0.2629; neighbours 6 O at 1.90–2.04 Å
Cr ×4 at 0.4586 0.4973 0.2804; neighbours 6 O at 1.93–2.02 Å
P ×4 at 0.7153 0.6985 0.1615; neighbours 4 O at 1.49–1.59 Å
P ×4 at 0.2144 0.7758 0.1577; neighbours 4 O at 1.48–1.59 Å
P ×4 at 0.6338 0.7413 0.9316; neighbours 4 O at 1.48–1.60 Å
P ×4 at 0.0019 0.7505 0.9335; neighbours 4 O at 1.48–1.60 Å
O ×4 at 0.6149 0.6217 0.2269; neighbours 1 P at 1.49 Å, 1 Cr at 1.94 Å
O ×4 at 0.8993 0.3831 0.3059; neighbours 1 P at 1.48 Å, 1 Cr at 1.90 Å
O ×4 at 0.5176 0.6237 0.4087; neighbours 1 P at 1.49 Å, 1 Cr at 1.96 Å
O ×4 at 0.8948 0.6407 0.1809; neighbours 1 P at 1.49 Å, 1 Cr at 1.91 Å
O ×4 at 0.3963 0.3871 0.1450; neighbours 1 P at 1.48 Å, 1 Cr at 1.96 Å
O ×4 at 0.0344 0.3897 0.1316; neighbours 1 P at 1.48 Å, 1 Cr at 1.94 Å
O ×4 at 0.6232 0.3472 0.3533; neighbours 1 P at 1.49 Å, 1 Cr at 1.93 Å
O ×4 at 0.6199 0.8311 0.5400; neighbours 2 P at 1.58 Å
O ×4 at 0.8268 0.6962 0.4574; neighbours 2 P at 1.60 Å
O ×4 at 0.1183 0.7965 0.5455; neighbours 2 P at 1.56–1.59 Å
O ×4 at 0.2501 0.8696 0.7277; neighbours 1 P at 1.55 Å, 2 Cr at 2.01 Å
O ×4 at 0.2782 0.1246 0.8261; neighbours 1 P at 1.56 Å, 2 Cr at 2.02–2.04 Å
O ×4 at 0.0848 0.8822 0.8950; neighbours 1 P at 1.49 Å, 1 Cr at 1.96 Å
Volume 222.3 Å³ per formula unit, formation energy -46.78 eV per formula unit

### ZnN6O16
Space group Pc (No. 7), 46 atoms in the conventional cell
Cell: a = 8.612 Å, b = 5.569 Å, c = 13.246 Å, β = 94.04 °
Zn ×2 at 0.9999 0.7480 1.0000; neighbours 6 O at 2.08–2.19 Å
N ×2 at 0.0317 0.2233 0.8286; neighbours 2 N at 1.28–1.45 Å
N ×2 at 0.9687 0.2727 0.1714; neighbours 2 N at 1.28–1.45 Å
N ×2 at 0.0219 0.3962 0.8913; neighbours 2 O at 1.27 Å, 1 N at 1.28 Å
N ×2 at 0.9783 0.0998 0.1087; neighbours 2 O at 1.27 Å, 1 N at 1.28 Å
N ×2 at 0.1764 0.0977 0.8543; neighbours 2 O at 1.19–1.23 Å, 1 N at 1.45 Å
N ×2 at 0.8239 0.3982 0.1459; neighbours 2 O at 1.19–1.23 Å, 1 N at 1.45 Å
O ×2 at 0.4249 0.8895 0.0914; neighbours 1 O at 1.21 Å
O ×2 at 0.5763 0.6151 0.9096; neighbours 1 O at 1.21 Å
O ×2 at 0.3200 0.4201 0.1528; neighbours 1 O at 1.21 Å
O ×2 at 0.6792 0.0850 0.8475; neighbours 1 O at 1.21 Å
O ×2 at 0.5065 0.0153 0.0431; neighbours 1 O at 1.21 Å
O ×2 at 0.4900 0.4919 0.9556; neighbours 1 O at 1.21 Å
O ×2 at 0.3441 0.3229 0.2337; neighbours 1 O at 1.21 Å
O ×2 at 0.6551 0.1813 0.7663; neighbours 1 O at 1.21 Å
O ×2 at 0.9089 0.5416 0.8785; neighbours 1 N at 1.27 Å, 1 Zn at 2.08 Å
O ×2 at 0.0915 0.9548 0.1212; neighbours 1 N at 1.27 Å, 1 Zn at 2.09 Å
O ×2 at 0.1184 0.4335 0.9677; neighbours 1 N at 1.28 Å, 1 Zn at 2.09 Å
O ×2 at 0.8814 0.0623 0.0325; neighbours 1 N at 1.28 Å, 1 Zn at 2.09 Å
O ×2 at 0.1673 0.9119 0.9038; neighbours 1 N at 1.23 Å, 1 Zn at 2.19 Å
O ×2 at 0.8328 0.5839 0.0963; neighbours 1 N at 1.23 Å, 1 Zn at 2.19 Å
O ×2 at 0.2905 0.1723 0.8190; neighbours 1 N at 1.19 Å
O ×2 at 0.7100 0.3238 0.1815; neighbours 1 N at 1.19 Å
Volume 316.8 Å³ per formula unit, formation energy -0.38 eV per formula unit

### RbSrO3
Space group Pm-3m (No. 221), 5 atoms in the conventional cell
Cell: a = 4.977 Å
Rb ×1 at 0.0000 0.0000 0.0000; neighbours 12 O at 3.52 Å
Sr ×1 at 0.5000 0.5000 0.5000; neighbours 6 O at 2.49 Å
O ×3 at 0.5000 0.5000 0.0000; neighbours 2 Sr at 2.49 Å, 4 Rb at 3.52 Å
Volume 123.3 Å³ per formula unit, formation energy -5.33 eV per formula unit

### MgV2O2F6
Space group C2 (No. 5), 22 atoms in the conventional cell
Cell: a = 12.314 Å, b = 4.516 Å, c = 4.512 Å, β = 111.25 °
Mg ×2 at 0.0000 0.2578 0.0000; neighbours 4 F at 1.93–1.95 Å
V ×4 at 0.3213 0.2767 0.3423; neighbours 2 O at 1.63–2.04 Å, 4 F at 1.90–2.01 Å
O ×4 at 0.1955 0.0268 0.4172; neighbours 2 V at 1.63–2.04 Å
F ×4 at 0.4282 0.0201 0.6446; neighbours 1 V at 1.91 Å, 1 Mg at 1.93 Å
F ×4 at 0.3051 0.9539 0.0226; neighbours 2 V at 1.98–2.01 Å
F ×4 at 0.0697 0.9664 0.8030; neighbours 1 V at 1.90 Å, 1 Mg at 1.95 Å
Volume 116.9 Å³ per formula unit, formation energy -33.61 eV per formula unit